# Crystal structures (calculated, from a machine-learned potential, ±0.05 eV per atom)

SmHoTl2
Space group Fm-3m (No. 225), 16 atoms in the conventional cell
Cell: a = 7.549 Å
Sm ×4 at 0.5000 0.0000 0.0000; neighbours 8 Tl at 3.27 Å, 6 Ho at 3.77 Å
Ho ×4 at 0.0000 0.0000 0.0000; neighbours 8 Tl at 3.27 Å, 6 Sm at 3.77 Å
Tl ×8 at 0.7500 0.2500 0.2500; neighbours 4 Ho at 3.27 Å, 4 Sm at 3.27 Å
Volume 107.5 Å³ per formula unit, formation energy -2.16 eV per formula unit

CaH16C4N8Cl2O4
Space group P2_1 (No. 4), 70 atoms in the conventional cell
Cell: a = 8.179 Å, b = 12.865 Å, c = 8.317 Å, β = 103.85 °
Ca ×2 at 0.7519 0.4941 0.7507; neighbours 4 O at 2.30–2.33 Å, 2 Cl at 2.73 Å
H ×2 at 0.9090 0.5818 0.4154; neighbours 1 H at 0.74 Å
H ×2 at 0.9958 0.5915 0.4059; neighbours 1 H at 0.74 Å
H ×2 at 0.5015 0.5803 0.1475; neighbours 1 N at 1.02 Å
H ×2 at 0.0015 0.4018 0.3529; neighbours 1 N at 1.02 Å
H ×2 at 0.0419 0.6049 0.1254; neighbours 1 N at 1.02 Å
H ×2 at 0.4594 0.3829 0.3701; neighbours 1 N at 1.02 Å
H ×2 at 0.0801 0.6817 0.6621; neighbours 1 C at 1.10 Å
H ×2 at 0.4178 0.3271 0.8654; neighbours 1 C at 1.10 Å
H ×2 at 0.3247 0.7450 0.6959; neighbours 1 N at 1.02 Å
H ×2 at 0.1780 0.2517 0.8204; neighbours 1 N at 1.02 Å
H ×2 at 0.0752 0.8732 0.9515; neighbours 1 O at 0.97 Å
H ×2 at 0.4302 0.1109 0.5478; neighbours 1 O at 0.97 Å
H ×2 at 0.5011 0.6917 0.8412; neighbours 1 N at 1.02 Å
H ×2 at 0.0030 0.2987 0.6672; neighbours 1 N at 1.02 Å
H ×2 at 0.6335 0.6971 0.5851; neighbours 1 O at 0.97 Å
H ×2 at 0.8592 0.2889 0.9127; neighbours 1 O at 0.97 Å
C ×2 at 0.2862 0.6133 0.1910; neighbours 2 N at 1.22 Å
C ×2 at 0.2160 0.3694 0.3075; neighbours 2 N at 1.22 Å
C ×2 at 0.1210 0.6240 0.7609; neighbours 1 H at 1.10 Å, 1 O at 1.23 Å, 1 N at 1.35 Å
C ×2 at 0.3797 0.3739 0.7517; neighbours 1 H at 1.10 Å, 1 O at 1.23 Å, 1 N at 1.35 Å
N ×2 at 0.0677 0.3943 0.2634; neighbours 1 H at 1.02 Å, 1 C at 1.22 Å
N ×2 at 0.4331 0.5853 0.2357; neighbours 1 H at 1.02 Å, 1 C at 1.22 Å
N ×2 at 0.1451 0.6510 0.1651; neighbours 1 H at 1.02 Å, 1 C at 1.22 Å
N ×2 at 0.3590 0.3343 0.3336; neighbours 1 H at 1.02 Å, 1 C at 1.22 Å
N ×2 at 0.3755 0.6936 0.7883; neighbours 2 H at 1.02 Å, 1 N at 1.31 Å
N ×2 at 0.1269 0.3020 0.7265; neighbours 2 H at 1.02 Å, 1 N at 1.31 Å
N ×2 at 0.2861 0.6224 0.8410; neighbours 1 N at 1.31 Å, 1 C at 1.35 Å
N ×2 at 0.2169 0.3687 0.6654; neighbours 1 N at 1.31 Å, 1 C at 1.35 Å
Cl ×2 at 0.7253 0.6155 0.0129; neighbours 1 Ca at 2.73 Å
Cl ×2 at 0.7755 0.3699 0.4895; neighbours 1 Ca at 2.74 Å
O ×2 at 0.6454 0.6241 0.5592; neighbours 2 H at 0.97 Å, 1 Ca at 2.33 Å
O ×2 at 0.8493 0.3617 0.9407; neighbours 2 H at 0.97 Å, 1 Ca at 2.33 Å
O ×2 at 0.0199 0.5628 0.7980; neighbours 1 C at 1.23 Å, 1 Ca at 2.31 Å
O ×2 at 0.4820 0.4294 0.7046; neighbours 1 C at 1.23 Å, 1 Ca at 2.30 Å
Volume 424.8 Å³ per formula unit, formation energy -14.95 eV per formula unit

EuFe4P12
Space group Im-3 (No. 204), 34 atoms in the conventional cell
Cell: a = 7.780 Å
Eu ×2 at 0.5000 0.5000 0.5000; neighbours 12 P at 2.98 Å, 8 Fe at 3.37 Å
Fe ×8 at 0.2500 0.2500 0.7500; neighbours 6 P at 2.25 Å, 2 Eu at 3.37 Å
P ×24 at 0.1466 0.3509 0.5000; neighbours 2 Fe at 2.25 Å, 2 P at 2.28–2.32 Å, 1 Eu at 2.98 Å
Volume 235.4 Å³ per formula unit, formation energy -9.39 eV per formula unit

CePd3Ga8
Space group R-3m (No. 166), 108 atoms in the conventional cell
Cell: a = 11.913 Å, c = 14.560 Å
Ce ×9 at 0.6667 0.8333 0.8333; neighbours 14 Ga at 3.11–3.56 Å, 6 Pd at 3.15–3.44 Å
Ga ×18 at 0.8845 0.7690 0.7580; neighbours 3 Pd at 2.58–2.65 Å, 5 Ga at 2.64–2.71 Å, 2 Ce at 3.24 Å
Ga ×18 at 0.0000 0.7613 0.5000; neighbours 3 Pd at 2.67–2.84 Å, 6 Ga at 2.71–2.84 Å, 1 Ce at 3.11 Å
Ga ×18 at 0.5353 0.7676 0.6072; neighbours 3 Pd at 2.57–2.59 Å, 3 Ga at 2.67–2.71 Å, 3 Ce at 3.38–3.56 Å
Ga ×18 at 0.8355 0.9177 0.6498; neighbours 4 Pd at 2.64–3.21 Å, 6 Ga at 2.64–2.94 Å, 1 Ce at 3.19 Å
Pd ×6 at 0.0000 0.0000 0.8373; neighbours 9 Ga at 2.57–3.21 Å, 3 Ce at 3.44 Å
Pd ×18 at 0.6705 0.0039 0.6667; neighbours 8 Ga at 2.58–2.67 Å, 2 Ce at 3.15 Å
Pd ×3 at 0.0000 0.0000 0.5000; neighbours 12 Ga at 2.76–2.84 Å
Volume 198.8 Å³ per formula unit, formation energy -7.86 eV per formula unit

# Crystal structures (±0.7 kcal/mol per atom)

YMo3O8
Space group Cm (No. 8), 24 atoms in the conventional cell
Cell: a = 9.813 Å, b = 5.793 Å, c = 5.155 Å, β = 90.65 °
Y ×2 at 0.1754 0.5000 0.2648; neighbours 6 O at 2.22–2.28 Å
Mo ×4 at 0.9268 0.2335 0.7421; neighbours 6 O at 1.95–2.06 Å, 2 Mo at 2.56–2.71 Å
Mo ×2 at 0.6477 0.5000 0.7466; neighbours 6 O at 1.97–2.11 Å, 2 Mo at 2.56 Å
O ×4 at 0.7504 0.7366 0.5448; neighbours 2 Mo at 2.00 Å, 1 Y at 2.22 Å
O ×2 at 0.8361 0.5000 0.9399; neighbours 3 Mo at 2.06–2.09 Å
O ×2 at 0.3379 0.5000 0.9578; neighbours 2 Mo at 1.96 Å, 1 Y at 2.26 Å
O ×4 at 0.0828 0.2438 0.9797; neighbours 2 Mo at 1.95 Å, 1 Y at 2.27 Å
O ×2 at 0.9975 0.5000 0.5446; neighbours 2 Mo at 1.98 Å, 1 Y at 2.28 Å
O ×2 at 0.4854 0.5000 0.4740; neighbours 3 Mo at 2.02–2.11 Å
Volume 146.5 Å³ per formula unit, formation energy -662 kcal/mol

---

Cr2N2Se
Space group P-3m1 (No. 164), 5 atoms in the conventional cell
Cell: a = 3.280 Å, c = 6.302 Å
Cr ×2 at 0.6667 0.3333 0.6899; neighbours 4 N at 1.94–1.99 Å, 3 Se at 2.72 Å
Se ×1 at 0.0000 0.0000 0.0000; neighbours 6 Cr at 2.72 Å
N ×2 at 0.6667 0.3333 0.3741; neighbours 4 Cr at 1.94–1.99 Å
Volume 58.7 Å³ per formula unit, formation energy -20 kcal/mol
Same arrangement of atoms: Ho2TeO2